Crystal structures (calculated, ±0.05 eV per atom)

### Ce11Ni4In9
Space group Cmmm (No. 65), 48 atoms in the conventional cell
Cell: a = 14.719 Å, b = 21.891 Å, c = 3.705 Å
Ce ×8 at 0.7443 0.8266 0.5000; neighbours 2 Ni at 2.87 Å, 6 In at 3.22–3.46 Å, 8 Ce at 3.36–5.00 Å
Ce ×4 at 0.0000 0.3416 0.5000; neighbours 8 In at 3.34–3.51 Å, 8 Ce at 3.47–5.08 Å
Ce ×4 at 0.0000 0.1254 0.5000; neighbours 4 Ni at 2.95 Å, 6 In at 3.31–3.37 Å, 7 Ce at 3.71–4.73 Å
Ce ×4 at 0.8138 0.0000 0.5000; neighbours 4 Ni at 2.94 Å, 6 In at 3.31–3.37 Å, 7 Ce at 3.71–4.62 Å
Ce ×2 at 0.5000 0.0000 0.5000; neighbours 8 In at 3.30 Å, 10 Ce at 3.47–5.08 Å
In ×8 at 0.1010 0.2345 0.0000; neighbours 1 In at 2.97 Å, 1 Ni at 3.00 Å, 8 Ce at 3.23–3.46 Å
In ×8 at 0.6533 0.9302 0.0000; neighbours 1 Ni at 2.95 Å, 1 In at 3.06 Å, 8 Ce at 3.22–3.51 Å
In ×2 at 0.0000 0.0000 0.0000; neighbours 4 Ni at 3.16 Å, 8 Ce at 3.31 Å
Ni ×8 at 0.8479 0.8981 0.0000; neighbours 6 Ce at 2.87–2.95 Å, 3 In at 2.95–3.16 Å
Volume 597.0 Å³ per formula unit, formation energy -14.18 eV per formula unit

### LiDy2Ir
Space group Fm-3m (No. 225), 16 atoms in the conventional cell
Cell: a = 6.885 Å
Li ×4 at 0.5000 0.5000 0.5000; neighbours 8 Dy at 2.98 Å
Dy ×8 at 0.2500 0.7500 0.7500; neighbours 4 Ir at 2.98 Å, 4 Li at 2.98 Å, 6 Dy at 3.44 Å
Ir ×4 at 0.0000 0.5000 0.5000; neighbours 8 Dy at 2.98 Å
Volume 81.6 Å³ per formula unit, formation energy -2.10 eV per formula unit

### NaFe2O4
Space group P-1 (No. 2), 7 atoms in the conventional cell
Cell: a = 2.991 Å, b = 5.026 Å, c = 5.711 Å, α = 73.54 °, β = 89.54 °, γ = 88.04 °
Na ×1 at 0.0000 0.5000 0.5000; neighbours 6 O at 2.36–2.43 Å
Fe ×1 at 0.5000 0.5000 0.0000; neighbours 6 O at 1.85–2.13 Å
Fe ×1 at 0.0000 0.0000 0.0000; neighbours 6 O at 2.00–2.06 Å
O ×2 at 0.9474 0.2800 0.1872; neighbours 3 Fe at 1.85–2.13 Å, 1 Na at 2.36 Å
O ×2 at 0.5028 0.7539 0.1856; neighbours 3 Fe at 1.88–2.06 Å, 2 Na at 2.38–2.43 Å
Volume 82.3 Å³ per formula unit, formation energy -11.04 eV per formula unit